Crystal structures of Ca10Si3S3Cl2O24 (computed, machine-learned potential, ±7 meV/atom)

a) Pm, 547.1 Å³ per formula unit, relative energy 0 meV/atom; a = 9.625 Å, b = 6.733 Å, c = 9.679 Å, β = 119.3 °
   Ca: 5 to 9 O at 2.19–3.02 Å, 0 to 2 Cl at 2.93–3.13 Å
   Si: 4 O at 1.61–1.64 Å
   S: 4 O at 1.46–1.48 Å
   Cl: 6 Ca at 2.93–3.13 Å
   O: 0 to 1 Si at 1.61–1.64 Å, 2 to 3 Ca at 2.19–3.02 Å, 0 to 1 S at 1.46–1.48 Å

b) P-6, 544.6 Å³ per formula unit, relative energy 2 meV/atom; a = 9.668 Å, c = 6.728 Å
   Ca: 5 to 9 O at 2.22–2.89 Å, 0 to 2 Cl at 2.91–3.04 Å
   Si: 4 O at 1.62 Å
   S: 4 O at 1.46–1.49 Å
   Cl: 6 Ca at 2.91–3.04 Å
   O: 0 to 1 Si at 1.62 Å, 2 to 3 Ca at 2.22–2.89 Å, 0 to 1 S at 1.46–1.49 Å

* * *

Crystal structures of Ca10V6O25

A) P-6, 582.1 Å³ per formula unit, energy above the lowest 5 meV/atom; a = 9.885 Å, c = 6.878 Å
   Ca: 6 to 9 O at 2.19–3.07 Å
   V: 4 O at 1.69–1.74 Å
   O: 0 to 1 V at 1.69–1.74 Å, 2 to 3 Ca at 2.19–3.07 Å
B) P1, 562.9 Å³ per formula unit, energy above the lowest 0 meV/atom; a = 6.988 Å, b = 9.550 Å, c = 9.646 Å, α = 119.0 °, β = 91.0 °, γ = 91.1 °
   Ca: 6 to 8 O at 2.16–3.00 Å
   V: 4 O at 1.68–1.74 Å
   O: 0 to 1 V at 1.68–1.74 Å, 2 to 3 Ca at 2.16–3.00 Å

* * *

Crystal structures of Ca21Mn4Sb18

1) C2/c, 1219.3 Å³ per formula unit, energy above the lowest 1 meV/atom
   Ca: 6 to 7 Sb at 3.01–3.88 Å, 0 to 2 Mn at 3.29–3.85 Å, 6 to 9 Ca at 3.61–4.40 Å
   Mn: 4 Sb at 2.72–2.88 Å, 1 to 2 Mn at 2.78–3.37 Å, 4 to 7 Ca at 3.29–3.85 Å
   Sb: 0 to 2 Mn at 2.72–2.88 Å, 6 to 8 Ca at 3.01–3.88 Å, 0 to 1 Sb at 2.87–2.89 Å
2) C2/m, 1228.3 Å³ per formula unit, energy above the lowest 0 meV/atom
   Ca: 6 to 7 Sb at 3.02–3.92 Å, 6 to 10 Ca at 3.52–4.40 Å, 0 to 2 Mn at 3.29–3.90 Å
   Mn: 4 Sb at 2.73–2.90 Å, 4 to 7 Ca at 3.29–3.90 Å, 1 Mn at 2.84–3.69 Å
   Sb: 0 to 1 Sb at 2.84–2.91 Å, 5 to 8 Ca at 3.02–3.92 Å, 0 to 3 Mn at 2.73–2.90 Å

* * *

Crystal structures of Ca2Al2FeSi3O13 (±14 kJ/mol)

a) P2_1/m, 227.8 Å³ per formula unit, relative energy 0.0 kJ/mol; a = 8.819 Å, b = 5.649 Å, c = 10.100 Å, β = 115.1 °
   Ca: 10 O at 2.22–3.08 Å
   Al: 6 O at 1.82–1.99 Å
   Fe: 6 O at 1.91–2.25 Å
   Si: 4 O at 1.57–1.65 Å
   O: 0 to 2 Si at 1.57–1.65 Å, 0 to 2 Al at 1.82–1.99 Å, 0 to 1 Fe at 1.91–2.25 Å, 0 to 3 Ca at 2.22–3.08 Å
b) P2_1/m, 250.6 Å³ per formula unit, relative energy 615.4 kJ/mol; a = 8.500 Å, b = 5.688 Å, c = 10.369 Å, β = 91.6 °
   Ca: 6 to 8 O at 2.30–3.13 Å
   Al: 4 O at 1.70–1.81 Å
   Fe: 6 O at 1.77–2.32 Å
   Si: 4 O at 1.59–1.67 Å
   O: 0 to 2 Si at 1.59–1.67 Å, 0 to 2 Fe at 1.77–2.32 Å, 0 to 4 Ca at 2.30–3.13 Å, 0 to 1 Al at 1.70–1.81 Å